Crystal structures (calculated, ±0.03 eV/atom)

InNb6Cl15
Space group Pmma (No. 51), 88 atoms in the conventional cell
Cell: a = 17.770 Å, b = 13.382 Å, c = 9.249 Å
Nb ×8 at 0.9708 0.3906 0.6482; neighbours 5 Cl at 2.43–2.63 Å, 1 Nb at 2.89 Å
Nb ×2 at 0.7500 0.0000 0.6163; neighbours 5 Cl at 2.44–2.62 Å, 4 Nb at 2.89 Å
Nb ×8 at 0.8328 0.1100 0.8332; neighbours 5 Cl at 2.45–2.63 Å, 2 Nb at 2.89 Å
Nb ×4 at 0.3933 0.5000 0.5800; neighbours 5 Cl at 2.43–2.73 Å, 2 Nb at 2.89 Å
Nb ×2 at 0.7500 0.0000 0.0516; neighbours 5 Cl at 2.47–2.60 Å, 4 Nb at 2.90 Å
In ×4 at 0.7500 0.2554 0.3182; neighbours 10 Cl at 3.22–3.42 Å
Cl ×8 at 0.5933 0.3726 0.2298; neighbours 2 Nb at 2.46 Å, 1 In at 3.30 Å
Cl ×4 at 0.2500 0.7443 0.1549; neighbours 2 Nb at 2.45 Å
Cl ×8 at 0.5639 0.7497 0.8358; neighbours 2 Nb at 2.63 Å
Cl ×8 at 0.6534 0.8745 0.5711; neighbours 2 Nb at 2.44 Å, 1 In at 3.38 Å
Cl ×4 at 0.5000 0.7548 0.5000; neighbours 2 Nb at 2.44 Å
Cl ×4 at 0.9308 0.5000 0.8459; neighbours 2 Nb at 2.45 Å
Cl ×8 at 0.8491 0.8741 0.0955; neighbours 2 Nb at 2.45–2.47 Å, 1 In at 3.22 Å
Cl ×2 at 0.7500 0.5000 0.3137; neighbours 2 Nb at 2.73 Å, 2 In at 3.27 Å
Cl ×2 at 0.2500 0.0000 0.6670; neighbours 2 Nb at 2.60–2.62 Å, 2 In at 3.42 Å
Cl ×8 at 0.6610 0.6251 0.5800; neighbours 2 Nb at 2.43 Å, 1 In at 3.31 Å
Cl ×4 at 0.9428 0.0000 0.8306; neighbours 2 Nb at 2.45 Å
Volume 549.8 Å³ per formula unit, formation energy -1.436 eV/atom

LiMn2P2O8
Space group P-1 (No. 2), 78 atoms in the conventional cell
Cell: a = 8.550 Å, b = 8.934 Å, c = 12.339 Å, α = 105.64 °, β = 99.68 °, γ = 103.66 °
Li ×2 at 0.4792 0.2369 0.7747; neighbours 5 O at 2.08–2.26 Å
Li ×1 at 0.5000 0.0000 0.5000; neighbours 4 O at 2.12–2.15 Å
Li ×2 at 0.0390 0.1751 0.2128; neighbours 3 O at 1.93–2.13 Å
Li ×1 at 0.5000 0.5000 0.0000; neighbours 4 O at 2.22 Å
Mn ×2 at 0.6082 0.6413 0.7126; neighbours 6 O at 1.92–2.12 Å
Mn ×2 at 0.2652 0.2489 0.5131; neighbours 6 O at 2.10–2.41 Å
Mn ×2 at 0.9271 0.2336 0.6147; neighbours 6 O at 1.87–2.24 Å
Mn ×2 at 0.2679 0.7474 0.0085; neighbours 6 O at 2.11–2.30 Å
Mn ×2 at 0.6295 0.1460 0.2121; neighbours 6 O at 2.06–2.28 Å
Mn ×2 at 0.9386 0.7340 0.1234; neighbours 6 O at 1.87–2.19 Å
P ×2 at 0.1201 0.9913 0.6429; neighbours 4 O at 1.52–1.57 Å
P ×2 at 0.3538 0.6369 0.5022; neighbours 4 O at 1.52–1.57 Å
P ×2 at 0.7127 0.0195 0.7292; neighbours 4 O at 1.51–1.56 Å
P ×2 at 0.1345 0.4880 0.1401; neighbours 4 O at 1.52–1.56 Å
P ×2 at 0.7174 0.5248 0.2316; neighbours 4 O at 1.52–1.55 Å
P ×2 at 0.3398 0.1350 0.9976; neighbours 4 O at 1.53–1.54 Å
O ×2 at 0.0314 0.1172 0.6973; neighbours 1 P at 1.57 Å, 2 Mn at 1.90–2.19 Å
O ×2 at 0.4112 0.6762 0.6372; neighbours 1 P at 1.57 Å, 2 Mn at 1.92–2.23 Å
O ×2 at 0.1600 0.3839 0.6488; neighbours 1 P at 1.54 Å, 2 Mn at 2.02–2.24 Å
O ×2 at 0.1508 0.9040 0.7306; neighbours 1 P at 1.52 Å, 1 Li at 1.93 Å, 1 Mn at 2.08 Å
O ×2 at 0.1865 0.6689 0.4760; neighbours 1 P at 1.52 Å, 1 Mn at 1.87 Å
O ×2 at 0.5422 0.0210 0.7471; neighbours 1 P at 1.51 Å, 1 Mn at 2.06 Å, 1 Li at 2.08 Å
O ×2 at 0.2767 0.0838 0.6193; neighbours 1 P at 1.52 Å, 1 Li at 2.21 Å, 1 Mn at 2.23 Å
O ×2 at 0.4841 0.7466 0.4651; neighbours 1 P at 1.52 Å, 1 Mn at 2.10 Å, 1 Li at 2.15 Å
O ×2 at 0.0050 0.1319 0.4676; neighbours 1 P at 1.54 Å, 2 Mn at 2.09–2.13 Å
O ×2 at 0.6669 0.5450 0.5527; neighbours 1 P at 1.54 Å, 2 Mn at 2.12–2.20 Å
O ×2 at 0.7281 0.0904 0.6283; neighbours 1 P at 1.55 Å, 1 Mn at 1.93 Å, 1 Li at 2.12 Å
O ×2 at 0.0507 0.6106 0.2043; neighbours 1 P at 1.56 Å, 2 Mn at 1.97–2.24 Å
O ×2 at 0.7435 0.8498 0.6908; neighbours 1 P at 1.56 Å, 2 Mn at 2.06–2.41 Å, 1 Li at 2.13 Å
O ×2 at 0.1876 0.3924 0.2201; neighbours 1 P at 1.55 Å, 1 Mn at 1.93 Å, 1 Li at 2.02 Å
O ×2 at 0.5430 0.5271 0.2506; neighbours 1 P at 1.55 Å, 1 Mn at 1.95 Å, 1 Li at 2.26 Å
O ×2 at 0.2822 0.5796 0.1065; neighbours 1 P at 1.52 Å, 1 Mn at 2.18 Å, 1 Li at 2.26 Å
O ×2 at 0.0004 0.6350 0.9648; neighbours 1 P at 1.53 Å, 2 Mn at 2.13–2.18 Å
O ×2 at 0.7330 0.6135 0.1400; neighbours 1 P at 1.55 Å, 1 Mn at 1.91 Å, 1 Li at 2.22 Å
O ×2 at 0.3932 0.1917 0.1302; neighbours 1 P at 1.53 Å, 2 Mn at 2.11–2.28 Å
O ×2 at 0.1626 0.8805 0.1524; neighbours 1 P at 1.55 Å, 2 Mn at 1.96–2.30 Å
O ×2 at 0.7373 0.3586 0.1778; neighbours 1 P at 1.52 Å, 2 Mn at 2.09–2.23 Å
O ×2 at 0.1660 0.1515 0.9561; neighbours 1 P at 1.54 Å, 1 Mn at 1.87 Å
O ×2 at 0.4687 0.2342 0.9505; neighbours 1 P at 1.54 Å, 1 Mn at 2.18 Å, 2 Li at 2.19–2.22 Å
O ×2 at 0.6755 0.0471 0.0470; neighbours 1 P at 1.54 Å, 2 Mn at 2.11–2.13 Å
Volume 142.4 Å³ per formula unit, formation energy -2.466 eV/atom

---

Crystal structures (±1.5 kcal/mol per atom)

USn2
Space group Cmmm (No. 65), 12 atoms in the conventional cell
Cell: a = 4.392 Å, b = 15.172 Å, c = 4.521 Å
U ×4 at 0.5000 0.6481 0.5000; neighbours 10 Sn at 3.14–3.44 Å, 7 U at 3.79–4.52 Å
Sn ×4 at 0.5000 0.8191 0.0000; neighbours 2 Sn at 3.04 Å, 6 U at 3.19–3.44 Å
Sn ×2 at 0.5000 0.0000 0.5000; neighbours 4 U at 3.14 Å, 4 Sn at 3.15 Å
Sn ×2 at 0.5000 0.5000 0.0000; neighbours 4 Sn at 3.15 Å, 4 U at 3.19 Å
Volume 75.3 Å³ per formula unit, formation energy -26 kcal/mol

MgGa3
Space group P-6m2 (No. 187), 4 atoms in the conventional cell
Cell: a = 3.116 Å, c = 8.975 Å
Mg ×1 at 0.6667 0.3333 0.0000; neighbours 6 Ga at 2.92 Å, 6 Mg at 3.12 Å
Ga ×1 at 0.6667 0.3333 0.5000; neighbours 6 Ga at 2.83 Å
Ga ×2 at 0.3333 0.6667 0.2567; neighbours 3 Ga at 2.83 Å, 3 Mg at 2.92 Å
Volume 75.5 Å³ per formula unit, formation energy 0 kcal/mol

Cs2NiMnF6
Space group R3m (No. 160), 60 atoms in the conventional cell
Cell: a = 6.149 Å, c = 29.808 Å
Cs ×3 at 0.3333 0.6667 0.5357; neighbours 12 F at 3.09–3.25 Å
Cs ×3 at 0.6667 0.3333 0.4631; neighbours 12 F at 3.10–3.22 Å
Cs ×3 at 0.3333 0.6667 0.3826; neighbours 12 F at 2.97–3.19 Å
Cs ×3 at 0.6667 0.3333 0.6191; neighbours 12 F at 3.05–3.14 Å
Mn ×3 at 0.6667 0.3333 0.3353; neighbours 6 F at 2.13–2.15 Å
Mn ×3 at 0.0000 0.0000 0.5932; neighbours 6 F at 2.08–2.16 Å
Ni ×3 at 0.0000 0.0000 0.4993; neighbours 6 F at 2.00 Å
Ni ×3 at 0.0000 0.0000 0.4086; neighbours 6 F at 2.02–2.04 Å
F ×9 at 0.2882 0.1441 0.5423; neighbours 1 Ni at 2.00 Å, 1 Mn at 2.16 Å, 4 Cs at 3.05–3.10 Å
F ×9 at 0.7171 0.8586 0.4550; neighbours 2 Ni at 2.00–2.04 Å, 4 Cs at 2.97–3.16 Å
F ×9 at 0.3250 0.1625 0.3737; neighbours 1 Ni at 2.02 Å, 1 Mn at 2.15 Å, 4 Cs at 3.09–3.22 Å
F ×9 at 0.6608 0.8304 0.6278; neighbours 2 Mn at 2.08–2.13 Å, 4 Cs at 3.09–3.25 Å
Volume 162.7 Å³ per formula unit, formation energy -654 kcal/mol

C3H8N3O3
Space group P2_1/c (No. 14), 68 atoms in the conventional cell
Cell: a = 3.649 Å, b = 17.654 Å, c = 9.093 Å, β = 99.65 °
H ×4 at 0.9627 0.6899 0.3857; neighbours 1 N at 1.02 Å
H ×4 at 0.1122 0.7664 0.5018; neighbours 1 N at 1.01 Å
H ×4 at 0.4285 0.5524 0.6290; neighbours 1 N at 1.02 Å
H ×4 at 0.1992 0.5701 0.4480; neighbours 1 N at 1.01 Å
H ×4 at 0.5883 0.6543 0.7950; neighbours 1 N at 1.02 Å
H ×4 at 0.4621 0.7452 0.7304; neighbours 1 N at 1.02 Å
H ×4 at 0.7288 0.6494 0.1390; neighbours 1 O at 0.98 Å
H ×4 at 0.4944 0.6093 0.2429; neighbours 1 O at 0.98 Å
C ×4 at 0.8744 0.4912 0.8901; neighbours 1 O at 1.25 Å, 2 C at 1.46 Å
C ×4 at 0.9481 0.5574 0.9873; neighbours 1 O at 1.25 Å, 2 C at 1.46 Å
C ×4 at 0.2855 0.6624 0.5829; neighbours 3 N at 1.32 Å
N ×4 at 0.1283 0.7106 0.4784; neighbours 2 H at 1.01 Å, 1 C at 1.33 Å
N ×4 at 0.2792 0.5882 0.5540; neighbours 2 H at 1.01 Å, 1 C at 1.34 Å
N ×4 at 0.4433 0.6882 0.7149; neighbours 2 H at 1.02 Å, 1 C at 1.32 Å
O ×4 at 0.7176 0.4805 0.7581; neighbours 1 C at 1.25 Å
O ×4 at 0.8783 0.6267 0.9720; neighbours 1 C at 1.25 Å
O ×4 at 0.6277 0.6565 0.2312; neighbours 2 H at 0.98 Å
Volume 144.4 Å³ per formula unit, formation energy -210 kcal/mol

Nd3TlC
Space group Pm-3m (No. 221), 5 atoms in the conventional cell
Cell: a = 5.040 Å
Nd ×3 at 0.0000 0.5000 0.0000; neighbours 2 C at 2.52 Å, 4 Tl at 3.56 Å, 8 Nd at 3.56 Å
Tl ×1 at 0.5000 0.5000 0.5000; neighbours 12 Nd at 3.56 Å
C ×1 at 0.0000 0.0000 0.0000; neighbours 6 Nd at 2.52 Å
Volume 128.1 Å³ per formula unit, formation energy -56 kcal/mol
Same arrangement of atoms: Y3TlC, Tb3InN, La3TlC, Ni3InN

RbU3F10
Space group P6_3mc (No. 186), 56 atoms in the conventional cell
Cell: a = 8.642 Å, c = 14.158 Å
Rb ×2 at 0.3333 0.6667 0.2328; neighbours 16 F at 2.89–3.42 Å
Rb ×2 at 0.0000 0.0000 0.4927; neighbours 15 F at 2.86–3.49 Å
U ×6 at 0.3466 0.1733 0.2258; neighbours 8 F at 2.34–2.50 Å
U ×6 at 0.0132 0.5066 0.4861; neighbours 8 F at 2.34–2.50 Å
F ×6 at 0.3661 0.1831 0.0496; neighbours 3 U at 2.49 Å, 1 Rb at 2.86 Å
F ×2 at 0.3333 0.6667 0.4372; neighbours 3 U at 2.49 Å, 1 Rb at 2.89 Å
F ×2 at 0.3333 0.6667 0.7733; neighbours 3 U at 2.49 Å
F ×6 at 0.5576 0.7788 0.0226; neighbours 2 U at 2.34 Å, 2 Rb at 3.34–3.42 Å
F ×6 at 0.7786 0.8893 0.1862; neighbours 2 U at 2.34 Å, 2 Rb at 3.20–3.40 Å
F ×12 at 0.6647 0.9995 0.3551; neighbours 2 U at 2.34 Å, 2 Rb at 3.35–3.49 Å
F ×6 at 0.9683 0.4842 0.1624; neighbours 3 U at 2.50 Å, 1 Rb at 2.91 Å
Volume 228.9 Å³ per formula unit, formation energy -1211 kcal/mol
Same arrangement of atoms: RbEr3F10, KLu3F10